# Mixtures of solids and their lowest-energy products at 0 K (calculated, machine-learned potential)

Ho2O3 + 2 Y = 2 Ho + Y2O3   -0.37 ± 0.14 eV
5 B2O3 + 5 CoO = Co4B6O13 + CoB4O7   -3.12 ± 0.6 eV
ZnSe + Bi2Se3: no products of lower energy found
Ho2Te3 + 2 Tm = Ho + HoTe + 2 TmTe   -1.19 ± 0.3 eV
LaBr3 + Cd: no products of lower energy found
3 PdF2 + Mo = 3 Pd + MoF6   -5.63 ± 0.2 eV
SiBr4 + 4 Rb = Si + 4 RbBr   -11.44 ± 0.18 eV
UF6 + Xe: no products of lower energy found
LuI3 + CdI2: no products of lower energy found
Lu2Te3 + PdTe: no products of lower energy found

* * *

# Isostructural Ho2A2O7, A = Ti, Zr and Hf, Fd-3m (No. 227) (±0.03 eV/atom)

| compound | a (Å) | formation energy (eV/atom) |
| --- | --- | --- |
| Ho2Ti2O7 | 10.043 | -3.650 |
| Ho2Zr2O7 | 10.436 | -3.832 |
| Ho2Hf2O7 | 10.415 | -3.887 |

* * *

# Mixtures of solids and their lowest-energy products at 0 K

6 Ho2O3 + 3 WO2 -> W + 2 Ho6WO12   -2.57 ± 0.8 eV
5 Al2Se3 + 9 Nd2Se3 -> 2 Nd9Al5Se21   -1.38 ± 1.2 eV
PrI3 + CoI2: no products of lower energy found
AlI3 + 3 Na -> Al + 3 NaI   -5.88 ± 0.14 eV
Cr2Te3 + 3 Be -> 2 Cr + 3 BeTe   -1.58 ± 0.3 eV
Y2Se3 + IrSe2: no products of lower energy found
IrBr3 + Ce -> Ir + CeBr3   -7.48 ± 0.1 eV
CoF3 + ScF3: no products of lower energy found
LuBr3 + Y -> Lu + YBr3   -0.68 ± 0.1 eV
BeSe + Ho2Se3: no products of lower energy found

* * *

Ho2O3 + Bi2O3: no products of lower energy found
30 GeS + 10 TiS2 ⟶ 13 Ge + 17 GeS2 + 2 Ti5S8   -2.01 ± 1.4 eV